# Relaxed crystal structure (computed, ±3 kJ/mol per atom)

K2Zr7Cl18
Space group P-1 (No. 2), 27 atoms in the conventional cell
Cell: a = 9.327 Å, b = 9.363 Å, c = 10.093 Å, α = 91.36 °, β = 116.50 °, γ = 119.28 °
K ×2 at 0.4412 0.2140 0.6685; neighbours 12 Cl at 3.41–3.65 Å
Zr ×1 at 0.0000 0.5000 0.5000; neighbours 6 Cl at 2.46–2.48 Å
Zr ×2 at 0.3248 0.2217 0.1534; neighbours 5 Cl at 2.49–2.74 Å
Zr ×2 at 0.0509 0.8274 0.1515; neighbours 5 Cl at 2.48–2.75 Å
Zr ×2 at 0.9420 0.0898 0.1373; neighbours 5 Cl at 2.55–2.88 Å
Cl ×2 at 0.7038 0.4927 0.3340; neighbours 2 Zr at 2.47–2.74 Å, 1 K at 3.60 Å
Cl ×2 at 0.1290 0.6335 0.3366; neighbours 2 Zr at 2.48–2.75 Å, 1 K at 3.56 Å
Cl ×2 at 0.8521 0.2126 0.3338; neighbours 2 Zr at 2.46–2.88 Å, 1 K at 3.56 Å
Cl ×2 at 0.1414 0.7127 0.9998; neighbours 2 Zr at 2.48–2.55 Å, 1 K at 3.53 Å
Cl ×2 at 0.5807 0.8671 0.0116; neighbours 2 Zr at 2.49–2.55 Å, 1 K at 3.41 Å
Cl ×2 at 0.2969 0.4372 0.0108; neighbours 2 Zr at 2.55 Å, 1 K at 3.43 Å
Cl ×2 at 0.7199 0.6503 0.6586; neighbours 2 Zr at 2.51–2.56 Å, 2 K at 3.52–3.65 Å
Cl ×2 at 0.0125 0.0713 0.6609; neighbours 2 Zr at 2.51–2.57 Å, 2 K at 3.47–3.50 Å
Cl ×2 at 0.5848 0.9430 0.6598; neighbours 2 Zr at 2.58 Å, 2 K at 3.41–3.45 Å
Volume 654.2 Å³ per formula unit, formation energy -5191 kJ/mol